## Crystal structures of MgCu2Fe4O8 (calculated, machine-learned potential, ±10 kJ/mol)

A) Imm2, 165.7 Å³ per formula unit, relative energy 210.9 kJ/mol; a = 5.597 Å, b = 5.843 Å, c = 10.136 Å
   Mg: 4 O at 1.91 Å
   Fe: 4 to 5 O at 1.84–2.16 Å, 0 to 1 Fe at 2.58 Å
   Cu: 5 O at 2.00–2.42 Å
   O: 1 to 3 Fe at 1.84–2.16 Å, 0 to 2 Cu at 2.00–2.42 Å, 0 to 1 Mg at 1.91 Å
B) P1, 166.4 Å³ per formula unit, relative energy 0.0 kJ/mol; a = 5.993 Å, b = 6.047 Å, c = 6.059 Å, α = 74.9 °, β = 60.4 °, γ = 60.6 °
   Mg: 6 O at 2.01–2.20 Å
   Fe: 4 to 6 O at 1.89–2.27 Å
   Cu: 2 to 3 O at 1.84–2.30 Å
   O: 0 to 1 Cu at 1.84–2.30 Å, 2 to 3 Fe at 1.89–2.27 Å, 0 to 1 Mg at 2.01–2.20 Å
C) P1, 162.1 Å³ per formula unit, relative energy 13.4 kJ/mol; a = 5.976 Å, b = 6.004 Å, c = 6.016 Å, α = 115.3 °, β = 91.4 °, γ = 119.5 °
   Mg: 6 O at 1.99–2.29 Å
   Fe: 5 to 6 O at 1.94–2.19 Å
   Cu: 2 O at 1.79–1.86 Å
   O: 2 to 3 Fe at 1.94–2.19 Å, 0 to 1 Mg at 1.99–2.29 Å, 0 to 1 Cu at 1.79–1.86 Å
D) P1, 157.0 Å³ per formula unit, relative energy 74.5 kJ/mol; a = 5.124 Å, b = 5.714 Å, c = 6.084 Å, α = 116.7 °, β = 91.9 °, γ = 97.1 °
   Mg: 6 O at 2.03–2.16 Å
   Fe: 4 to 6 O at 1.89–2.15 Å
   Cu: 4 to 5 O at 1.93–2.34 Å
   O: 2 to 3 Fe at 1.89–2.15 Å, 0 to 2 Cu at 1.93–2.34 Å, 0 to 1 Mg at 2.03–2.16 Å

* * *

## Crystal structures of MgCu2FeSnS4 (±7 meV/atom)

A) P1, 176.5 Å³ per formula unit, relative energy 0 meV/atom; a = 5.874 Å, b = 5.960 Å, c = 6.398 Å, α = 117.1 °, β = 109.6 °, γ = 97.8 °
   Mg: 4 S at 2.47–2.51 Å
   Fe: 4 S at 2.37–2.44 Å
   Cu: 3 S at 2.25–2.31 Å
   Sn: 6 S at 2.65–3.36 Å
   S: 1 to 2 Cu at 2.25–2.31 Å, 1 Fe at 2.37–2.44 Å, 1 Mg at 2.47–2.51 Å, 1 to 2 Sn at 2.65–3.36 Å
B) P1, 191.7 Å³ per formula unit, relative energy 24 meV/atom; a = 5.486 Å, b = 5.714 Å, c = 6.512 Å, α = 75.2 °, β = 76.2 °, γ = 86.2 °
   Mg: 4 S at 2.40–2.56 Å
   Fe: 4 S at 2.31–2.41 Å
   Cu: 3 to 4 S at 2.29–2.49 Å
   Sn: 3 S at 2.51–2.56 Å
   S: 1 to 2 Cu at 2.29–2.49 Å, 1 Fe at 2.31–2.41 Å, 1 Mg at 2.40–2.56 Å, 0 to 1 Sn at 2.51–2.56 Å
C) P-42m, 195.5 Å³ per formula unit, relative energy 85 meV/atom; a = 5.774 Å, c = 5.865 Å
   Mg: 4 S at 2.34 Å
   Fe: 4 S at 2.43 Å
   Cu: 4 S at 2.47 Å
   Sn: 4 S at 2.69 Å
   S: 1 Mg at 2.34 Å, 1 Fe at 2.43 Å, 2 Cu at 2.47 Å, 1 Sn at 2.69 Å
D) Cm, 189.7 Å³ per formula unit, relative energy 29 meV/atom; a = 8.079 Å, b = 7.665 Å, c = 6.490 Å, β = 109.3 °
   Mg: 4 S at 2.41–2.52 Å
   Fe: 3 S at 2.27–2.40 Å
   Cu: 4 S at 2.31–2.47 Å
   Sn: 3 S at 2.46–2.54 Å
   S: 2 Cu at 2.31–2.47 Å, 1 Mg at 2.41–2.52 Å, 0 to 1 Sn at 2.46–2.54 Å, 0 to 1 Fe at 2.27–2.40 Å

* * *

## Crystal structures of MgCu2Ga4O8

1) P1, 163.0 Å³ per formula unit, energy above the lowest 0 meV/atom; a = 5.141 Å, b = 6.022 Å, c = 6.063 Å, α = 60.8 °, β = 85.8 °, γ = 84.5 °
   Mg: 5 O at 2.02–2.10 Å
   Ga: 4 to 6 O at 1.84–2.33 Å
   Cu: 2 to 3 O at 1.88–2.37 Å
   O: 2 to 4 Ga at 1.84–2.33 Å, 0 to 1 Cu at 1.88–2.37 Å, 0 to 1 Mg at 2.02–2.10 Å
2) P1, 172.0 Å³ per formula unit, energy above the lowest 62 meV/atom; a = 5.699 Å, b = 6.007 Å, c = 6.270 Å, α = 62.8 °, β = 66.0 °, γ = 87.3 °
   Mg: 5 O at 1.95–2.10 Å
   Ga: 4 to 5 O at 1.80–2.15 Å
   Cu: 2 O at 1.85–1.90 Å
   O: 2 to 3 Ga at 1.80–2.15 Å, 0 to 1 Cu at 1.85–1.90 Å, 0 to 1 Mg at 1.95–2.10 Å
3) C2, 159.7 Å³ per formula unit, energy above the lowest 32 meV/atom; a = 10.248 Å, b = 5.997 Å, c = 6.570 Å, β = 127.7 °
   Mg: 6 O at 2.02–2.26 Å
   Ga: 4 to 6 O at 1.89–2.09 Å
   Cu: 2 O at 1.82 Å
   O: 0 to 1 Cu at 1.82 Å, 2 to 3 Ga at 1.89–2.09 Å, 0 to 1 Mg at 2.02–2.26 Å

* * *

## Crystal structures of MgCu2Ge2O6 (±1.7 kcal/mol)

a) P-1, 124.2 Å³ per formula unit, relative energy 0.0 kcal/mol
   Mg: 6 O at 2.02–2.15 Å
   Cu: 2 O at 1.88 Å
   Ge: 6 O at 1.81–1.94 Å
   O: 0 to 1 Cu at 1.88 Å, 1 to 3 Ge at 1.81–1.94 Å, 0 to 2 Mg at 2.02–2.15 Å

b) Pm, 131.2 Å³ per formula unit, relative energy 35.5 kcal/mol
   Mg: 5 O at 2.01–2.08 Å
   Cu: 3 O at 1.89–2.12 Å
   Ge: 4 O at 1.70–1.84 Å
   O: 1 to 2 Ge at 1.70–1.84 Å, 0 to 2 Mg at 2.01–2.08 Å, 0 to 2 Cu at 1.89–2.12 Å

c) P1, 117.7 Å³ per formula unit, relative energy 21.0 kcal/mol
   Mg: 4 O at 1.92–2.03 Å
   Cu: 2 to 3 O at 1.88–2.23 Å
   Ge: 6 O at 1.77–2.06 Å
   O: 1 to 3 Ge at 1.77–2.06 Å, 0 to 2 Cu at 1.88–2.23 Å, 0 to 2 Mg at 1.92–2.03 Å